Reaction energies between solids at 0 K (calculated)

4 NdI3 + 3 HfS2 → 2 Nd2S3 + 3 HfI4   23 ± 13 kcal/mol
Li2Te + Rb2S → Li2S + Rb2Te   -21 ± 4 kcal/mol
Al2Te3 + Nd2O3 → Al2O3 + Nd2Te3   -104 ± 7 kcal/mol
SrTe + BaO → SrO + BaTe   -13 ± 3 kcal/mol
3 Li2Se + 2 AlCl3 → 6 LiCl + Al2Se3   -68 ± 12 kcal/mol
3 CdO + 2 YN → Cd3N2 + Y2O3   -43 ± 8 kcal/mol
2 K2O + ZrTe2 → 2 K2Te + ZrO2   -189 ± 6 kcal/mol
Rb2S + 2 AgI → 2 RbI + Ag2S   -53 ± 4 kcal/mol

Lowest-energy products of mixtures of solids, 0 K

3 NdI3 + Ac ⟶ AcI3 + 3 NdI2
Formation energies (kJ/mol): NdI3 -593.9; Ac 0.0; AcI3 -640.8; NdI2 -437.5.
ΔE = 1×(-640.8) + 3×(-437.5) − 3×(-593.9) − 1×(0.0) ≈ -172 ± 20 kJ/mol

PdI2 + TlI: no products of lower energy found

CeS2 + TiS2: no products of lower energy found

2 HoCl3 + 3 Ba ⟶ 2 Ho + 3 BaCl2
Formation energies (kJ/mol): HoCl3 -967.5; Ba 0.0; Ho 0.0; BaCl2 -865.1.
ΔE = 2×(0.0) + 3×(-865.1) − 2×(-967.5) − 3×(0.0) ≈ -660 ± 20 kJ/mol

NdN + Hf3N4: no products of lower energy found

ZrSe2 + Y2Se3: no products of lower energy found

Sm2S3 + Bi: no products of lower energy found

TbI3 + HfI4: no products of lower energy found

Iodides of Nd (±0.03 eV per atom of the compound)

compound  I per Nd  formation energy per Nd (eV)  formation energy per I (eV)
NdI2      2.00      -4.53                         -2.27
NdI3      3.00      -6.16                         -2.05

2 NdI2 + I2 -> 2 NdI3: -3.24 ± 0.16 eV, or -1.62 per I

Lowest-energy products of mixtures of solids, 0 K

NdI3 + PdI2: no products of lower energy found
UTe3 + 6 Li ⟶ U + 3 Li2Te   -7.43 ± 0.4 eV

Reaction energies between solids at 0 K

4 NdI3 + 3 ZrBr4 ⟶ 4 NdBr3 + 3 ZrI4   -95 ± 5 kcal/mol
2 LiBr + CdCl2 ⟶ 2 LiCl + CdBr2   -10 ± 1.2 kcal/mol
Li2Se + BeTe ⟶ Li2Te + BeSe   -5 ± 3 kcal/mol
K2O + MgI2 ⟶ 2 KI + MgO   -130 ± 2 kcal/mol
2 KI + Cs2S ⟶ K2S + 2 CsI   -10 ± 4 kcal/mol
Al2Te3 + 2 LaF3 ⟶ 2 AlF3 + La2Te3   -45 ± 9 kcal/mol
3 Na2S + 2 ScCl3 ⟶ 6 NaCl + Sc2S3   -126 ± 9 kcal/mol
Li2O + 2 AgF ⟶ 2 LiF + Ag2O   -63 ± 3 kcal/mol
CaSe + CdCl2 ⟶ CaCl2 + CdSe   -25 ± 3 kcal/mol
BeTe + MgSe ⟶ BeSe + MgTe   -2 ± 3 kcal/mol

Lowest-energy products of mixtures of solids, 0 K

NiI2 + NdI3: no products of lower energy found

ReCl4 + RhCl3: no products of lower energy found

OsTe2 + MoTe2: no products of lower energy found

2 NiI2 + Th → 2 Ni + ThI4   -4.91 ± 0.14 eV
Ag2Se + PdSe2: no products of lower energy found
2 TmI3 + 3 Ba → 2 Tm + 3 BaI2   -7.12 ± 0.2 eV
3 VF5 + 5 Ho → 3 V + 5 HoF3   -41.36 ± 0.5 eV
LiF + Cu: no products of lower energy found
SbF3 + CuF2: no products of lower energy found
3 AlF3 + 4 Ho → HoAl3 + 3 HoF3   -7.80 ± 0.3 eV
MoTe2 + Sc2Te3: no products of lower energy found

NiI2 + CeI3: no products of lower energy found

ZnBr2 + AgBr: no products of lower energy found

Nd2S3 + U → 2 NdS + US
Formation energies (kcal/mol): Nd2S3 -279.2; U 0.0; NdS -109.4; US -82.0.
ΔE = 2×(-109.4) + 1×(-82.0) − 1×(-279.2) − 1×(0.0) ≈ -22 ± 12 kcal/mol

GeBr4 + MgBr2: no products of lower energy found